# Mixtures of solids and their lowest-energy products at 0 K (computed)

EuTe + Cd: no products of lower energy found
16 HF + 4 Pu ⟶ 5 H2 + 2 H3F2 + 4 PuF3   -2574 ± 180 kJ/mol
Pm2Se3 + Hg: no products of lower energy found
YbCl3 + YCl3: no products of lower energy found
HoI3 + ZnI2: no products of lower energy found
Yb2S3 + Cs2S ⟶ 2 CsYbS2   -172 ± 18 kJ/mol
CuF2 + ZnF2: no products of lower energy found
3 PbTe + 2 Dy ⟶ 3 Pb + Dy2Te3   -595 ± 30 kJ/mol


2 RbCl + PrCl3 -> Rb2PrCl5
Formation energies (kJ/mol): RbCl -436; PrCl3 -1041; Rb2PrCl5 -1956.
ΔE = 1×(-1956) − 2×(-436) − 1×(-1041) = -43 ± 6 kJ/mol

3 PdS2 + 4 Pm -> 3 Pd + 2 Pm2S3
Formation energies (kJ/mol): PdS2 -94.27; Pm 0.00; Pd 0.00; Pm2S3 -1138.71.
ΔE = 3×(0.00) + 2×(-1138.71) − 3×(-94.27) − 4×(0.00) ≈ -1995 ± 40 kJ/mol

2 NaI + Ba -> 2 Na + BaI2
Formation energies (kJ/mol): NaI -290; Ba 0; Na 0; BaI2 -610.
ΔE = 2×(0) + 1×(-610) − 2×(-290) − 1×(0) = -30 ± 10 kJ/mol

XeF4 + Ir -> Xe + IrF4
Formation energies (kJ/mol): XeF4 -263; Ir 0; Xe 0; IrF4 -670.
ΔE = 1×(0) + 1×(-670) − 1×(-263) − 1×(0) = -407 ± 11 kJ/mol

ZrS2 + Co2S3: no products of lower energy found

NdI3 + Hg: no products of lower energy found

LuI3 + PI3: no products of lower energy found

Tm2Te3 + Al2Te3: no products of lower energy found


YbF3 + AsF3: no products of lower energy found

3 FeS + 2 Ac ⟶ 3 Fe + Ac2S3
Formation energies (kcal/mol): FeS -21.44; Ac 0.00; Fe 0.00; Ac2S3 -286.72.
ΔE = 3×(0.00) + 1×(-286.72) − 3×(-21.44) − 2×(0.00) ≈ -222 ± 16 kcal/mol

SrS + Nd2S3: no products of lower energy found

HgTe + SnTe: no products of lower energy found

2 AgI + ZnI2 ⟶ Ag2ZnI4
Formation energies (kcal/mol): AgI -14.9; ZnI2 -51.9; Ag2ZnI4 -82.4.
ΔE = 1×(-82.4) − 2×(-14.9) − 1×(-51.9) ≈ -1 ± 1.2 kcal/mol

CrF3 + GaF3: no products of lower energy found


2 B2S3 + 3 Th ⟶ 4 B + 3 ThS2   -1448 ± 110 kJ/mol
3 K2S + 3 P2S3 ⟶ 2 P + 2 K2PS3 + 2 KPS3   -661 ± 80 kJ/mol